Gd2O3 polymorphs (calculated, ±0.8 kcal/mol)

1) Ia-3, 77.8 Å³ per formula unit, relative energy 0.0 kcal/mol; a = 10.755 Å
   Gd (0.500, 0.000, 0.500): 6 O at 2.32 Å
   Gd (0.750, 0.219, 0.000): 6 O at 2.28–2.37 Å
   O (0.900, 0.641, 0.871): 4 Gd at 2.28–2.37 Å
2) C2/m, 71.2 Å³ per formula unit, relative energy 1.6 kcal/mol; a = 13.998 Å, b = 3.556 Å, c = 8.716 Å, β = 99.9 °
   Gd (0.967, 0.000, 0.687): 7 O at 2.21–3.12 Å
   Gd (0.810, 0.500, 0.362): 7 O at 2.26–2.72 Å
   Gd (0.865, 0.500, 0.012): 7 O at 2.27–2.60 Å
   O (0.871, 0.000, 0.215): 5 Gd at 2.28–2.50 Å
   O (0.825, 0.000, 0.528): 4 Gd at 2.21–2.28 Å
   O (0.973, 0.500, 0.844): 4 Gd at 2.23–2.41 Å
   O (0.705, 0.500, 0.125): 5 Gd at 2.27–3.12 Å
   O (0.500, 0.000, 0.500): 6 Gd at 2.51–2.72 Å
3) P-4m2, 80.2 Å³ per formula unit, relative energy 27.0 kcal/mol; a = 3.800 Å, c = 5.552 Å
   Gd (0.000, 0.500, 0.783): 6 O at 2.25–2.47 Å
   O (0.500, 0.500, 0.000): 4 Gd at 2.25 Å
   O (0.000, 0.000, 0.000): 4 Gd at 2.25 Å
   O (0.500, 0.500, 0.500): 4 Gd at 2.47 Å
4) P-3m1, 69.8 Å³ per formula unit, relative energy 2.4 kcal/mol; a = 3.717 Å, c = 5.834 Å
   Gd (0.667, 0.333, 0.753): 7 O at 2.23–2.58 Å
   O (0.000, 0.000, 0.000): 6 Gd at 2.58 Å
   O (0.667, 0.333, 0.353): 4 Gd at 2.23–2.34 Å
5) Pn-3m, 77.5 Å³ per formula unit, relative energy 48.5 kcal/mol; a = 5.371 Å; origin choice 2
   Gd (0.500, 0.500, 0.000): 6 O at 2.33 Å
   O (0.750, 0.250, 0.750): 4 Gd at 2.33 Å